## Relaxed crystal structure (calculated, from a machine-learned potential, ±3 kJ/mol per atom)

### Rb2TlRuF6
Space group P-1 (No. 2), 10 atoms in the conventional cell
Cell: a = 6.246 Å, b = 6.275 Å, c = 6.361 Å, α = 89.98 °, β = 62.12 °, γ = 60.81 °
Rb ×2 at 0.4993 0.7544 0.2345; neighbours 10 F at 2.80–3.57 Å
Tl ×1 at 0.0000 0.5000 0.5000; neighbours 6 F at 2.63–2.67 Å
Ru ×1 at 0.0000 0.0000 0.0000; neighbours 6 F at 1.98–2.03 Å
F ×2 at 0.0238 0.7099 0.1329; neighbours 1 Ru at 1.98 Å, 1 Tl at 2.66 Å, 3 Rb at 2.80–3.45 Å
F ×2 at 0.5611 0.1824 0.1842; neighbours 1 Ru at 2.03 Å, 1 Tl at 2.63 Å, 4 Rb at 2.86–3.54 Å
F ×2 at 0.9568 0.1634 0.2952; neighbours 1 Ru at 1.98 Å, 1 Tl at 2.67 Å, 3 Rb at 2.82–3.57 Å
Volume 183.9 Å³ per formula unit, formation energy -2204 kJ/mol